## Relaxed crystal structures (calculated, machine-learned potential, ±0.7 kcal/mol per atom)

### LiFeBO3
Space group P2_1/c (No. 14), 96 atoms in the conventional cell
Cell: a = 10.294 Å, b = 8.903 Å, c = 10.027 Å, β = 91.38 °
Li ×4 at 0.9580 0.2391 0.1596; neighbours 4 O at 1.87–2.02 Å
Li ×4 at 0.2056 0.7556 0.0922; neighbours 4 O at 1.91–2.03 Å
Li ×4 at 0.2922 0.2410 0.3408; neighbours 4 O at 1.87–2.01 Å
Li ×4 at 0.4551 0.2562 0.0919; neighbours 4 O at 1.92–2.04 Å
Fe ×4 at 0.9531 0.9102 0.1208; neighbours 5 O at 1.97–2.26 Å
Fe ×4 at 0.2043 0.4129 0.1222; neighbours 5 O at 1.97–2.24 Å
Fe ×4 at 0.2925 0.9090 0.3733; neighbours 5 O at 1.97–2.21 Å
Fe ×4 at 0.4588 0.9113 0.1284; neighbours 5 O at 1.97–2.23 Å
B ×4 at 0.9574 0.5811 0.1286; neighbours 3 O at 1.38 Å
B ×4 at 0.2081 0.0817 0.1299; neighbours 3 O at 1.37 Å
B ×4 at 0.2924 0.5820 0.3792; neighbours 3 O at 1.38 Å
B ×4 at 0.4582 0.5825 0.1217; neighbours 3 O at 1.38 Å
O ×4 at 0.9219 0.5882 0.4080; neighbours 1 B at 1.38 Å, 1 Li at 1.96 Å, 2 Fe at 2.07–2.15 Å
O ×4 at 0.9684 0.2094 0.3591; neighbours 1 B at 1.38 Å, 2 Li at 1.91–2.02 Å, 1 Fe at 1.97 Å
O ×4 at 0.9866 0.9439 0.3423; neighbours 1 B at 1.38 Å, 1 Li at 1.91 Å, 2 Fe at 2.02–2.26 Å
O ×4 at 0.1728 0.0904 0.4080; neighbours 1 B at 1.38 Å, 1 Li at 1.95 Å, 2 Fe at 2.07–2.16 Å
O ×4 at 0.2158 0.7080 0.3925; neighbours 1 B at 1.38 Å, 2 Li at 1.87–2.03 Å, 1 Fe at 1.97 Å
O ×4 at 0.2357 0.4473 0.3419; neighbours 1 B at 1.38 Å, 1 Li at 1.93 Å, 2 Fe at 2.02–2.24 Å
O ×4 at 0.2657 0.9448 0.1596; neighbours 1 B at 1.38 Å, 1 Li at 1.91 Å, 2 Fe at 2.04–2.18 Å
O ×4 at 0.2808 0.2107 0.1418; neighbours 1 B at 1.37 Å, 2 Li at 1.92–2.01 Å, 1 Fe at 1.97 Å
O ×4 at 0.3270 0.5888 0.0913; neighbours 1 B at 1.38 Å, 1 Li at 1.94 Å, 2 Fe at 2.04–2.21 Å
O ×4 at 0.4238 0.5903 0.4083; neighbours 1 B at 1.38 Å, 1 Li at 1.93 Å, 2 Fe at 2.04–2.23 Å
O ×4 at 0.4662 0.2091 0.3911; neighbours 1 B at 1.38 Å, 2 Li at 1.87–2.04 Å, 1 Fe at 1.97 Å
O ×4 at 0.4841 0.9476 0.3413; neighbours 1 B at 1.39 Å, 1 Li at 1.93 Å, 2 Fe at 2.04–2.17 Å
Volume 57.4 Å³ per formula unit, formation energy -311 kcal/mol

---

### LiFeBO3
Space group P-6 (No. 174), 18 atoms in the conventional cell
Cell: a = 8.185 Å, c = 3.031 Å
Li ×3 at 0.0328 0.6818 0.0000; neighbours 5 O at 1.99–2.10 Å
Fe ×3 at 0.9734 0.3128 0.5000; neighbours 4 O at 1.94–2.09 Å
B ×1 at 0.0000 0.0000 0.5000; neighbours 3 O at 1.37 Å
B ×1 at 0.6667 0.3333 0.0000; neighbours 3 O at 1.38 Å
B ×1 at 0.3333 0.6667 0.5000; neighbours 3 O at 1.38 Å
O ×3 at 0.7749 0.2476 0.0000; neighbours 1 B at 1.38 Å, 1 Li at 1.99 Å, 2 Fe at 2.09 Å
O ×3 at 0.8101 0.9374 0.5000; neighbours 1 B at 1.37 Å, 1 Fe at 1.97 Å, 2 Li at 2.10 Å
O ×3 at 0.1394 0.5838 0.5000; neighbours 1 B at 1.38 Å, 1 Fe at 1.94 Å, 2 Li at 2.10 Å
Volume 58.6 Å³ per formula unit, formation energy -304 kcal/mol

---

### Li4Fe3B4O12
Space group Pc (No. 7), 46 atoms in the conventional cell
Cell: a = 5.170 Å, b = 8.707 Å, c = 10.797 Å, β = 116.17 °
Li ×2 at 0.5241 0.2248 0.6732; neighbours 4 O at 1.88–2.18 Å
Li ×2 at 0.4470 0.9020 0.6219; neighbours 5 O at 1.98–2.23 Å
Li ×2 at 0.8976 0.2250 0.0815; neighbours 4 O at 1.92–2.02 Å
Li ×2 at 0.0869 0.7249 0.3808; neighbours 5 O at 1.97–2.33 Å
Fe ×2 at 0.9924 0.5578 0.1269; neighbours 5 O at 1.91–2.04 Å
Fe ×2 at 0.4576 0.6816 0.8400; neighbours 5 O at 1.94–2.30 Å
Fe ×2 at 0.0004 0.0481 0.3779; neighbours 6 O at 1.93–2.15 Å
B ×2 at 0.4542 0.5684 0.6130; neighbours 3 O at 1.36–1.39 Å
B ×2 at 0.9723 0.9041 0.1362; neighbours 3 O at 1.38 Å
B ×2 at 0.5517 0.0500 0.8814; neighbours 3 O at 1.36–1.39 Å
B ×2 at 0.0239 0.4011 0.3703; neighbours 3 O at 1.37 Å
O ×2 at 0.8214 0.5714 0.9171; neighbours 1 B at 1.37 Å, 2 Fe at 1.94–2.04 Å
O ×2 at 0.3251 0.9101 0.4071; neighbours 1 B at 1.36 Å, 2 Li at 1.97–2.12 Å, 1 Fe at 1.97 Å
O ×2 at 0.7622 0.1503 0.8865; neighbours 1 B at 1.38 Å, 3 Li at 2.01–2.18 Å, 1 Fe at 2.15 Å
O ×2 at 0.6001 0.9013 0.8497; neighbours 1 B at 1.39 Å, 2 Fe at 2.00–2.04 Å, 1 Li at 2.23 Å
O ×2 at 0.1569 0.5162 0.3320; neighbours 1 B at 1.38 Å, 1 Li at 1.97 Å, 2 Fe at 2.02–2.30 Å
O ×2 at 0.1135 0.2548 0.3599; neighbours 1 B at 1.38 Å, 2 Fe at 1.93–1.96 Å
O ×2 at 0.3653 0.4230 0.6265; neighbours 1 B at 1.38 Å, 1 Li at 1.88 Å, 1 Fe at 1.94 Å
O ×2 at 0.8506 0.0289 0.1696; neighbours 1 B at 1.38 Å, 2 Li at 2.01 Å, 1 Fe at 2.04 Å
O ×2 at 0.2846 0.6898 0.6193; neighbours 1 B at 1.39 Å, 3 Li at 2.00–2.33 Å, 1 Fe at 2.15 Å
O ×2 at 0.8829 0.7593 0.1543; neighbours 1 B at 1.39 Å, 1 Fe at 1.91 Å, 2 Li at 1.96–2.22 Å
O ×2 at 0.1754 0.0754 0.5874; neighbours 1 B at 1.38 Å, 2 Li at 1.98–2.08 Å, 1 Fe at 2.05 Å
O ×2 at 0.7041 0.4041 0.1038; neighbours 1 B at 1.36 Å, 1 Li at 1.92 Å, 1 Fe at 1.94 Å
Volume 218.1 Å³ per formula unit, formation energy -1222 kcal/mol

---

### Li5Fe8B8O24
Space group P1 (No. 1), 45 atoms in the conventional cell
Cell: a = 5.171 Å, b = 8.952 Å, c = 11.088 Å, α = 113.29 °, β = 102.96 °, γ = 90.27 °
Li ×1 at 0.0256 0.0183 0.3737; neighbours 5 O at 1.93–2.37 Å
Li ×1 at 0.4799 0.5038 0.6577; neighbours 4 O at 1.85–2.03 Å
Li ×1 at 0.5151 0.5046 0.3564; neighbours 4 O at 1.89–2.02 Å
Li ×1 at 0.9849 0.0093 0.6651; neighbours 4 O at 1.89–2.00 Å
Li ×1 at 0.7548 0.7421 0.1525; neighbours 4 O at 1.91–2.14 Å
Fe ×1 at 0.0258 0.3585 0.3781; neighbours 5 O at 1.89–2.09 Å
Fe ×1 at 0.2726 0.9382 0.8890; neighbours 5 O at 1.88–2.18 Å
Fe ×1 at 0.4632 0.1539 0.6305; neighbours 5 O at 1.95–2.17 Å
Fe ×1 at 0.2384 0.5487 0.1234; neighbours 5 O at 1.90–2.25 Å
Fe ×1 at 0.7698 0.4322 0.8787; neighbours 5 O at 1.88–2.12 Å
Fe ×1 at 0.5272 0.8485 0.3827; neighbours 5 O at 1.96–2.17 Å
Fe ×1 at 0.9618 0.6608 0.6358; neighbours 5 O at 1.93–2.16 Å
Fe ×1 at 0.7512 0.0724 0.1303; neighbours 5 O at 1.96–2.21 Å
B ×1 at 0.0246 0.6859 0.3788; neighbours 3 O at 1.36–1.40 Å
B ×1 at 0.2661 0.5993 0.8737; neighbours 3 O at 1.36–1.38 Å
B ×1 at 0.4752 0.8176 0.6307; neighbours 3 O at 1.36–1.39 Å
B ×1 at 0.2399 0.8941 0.1350; neighbours 3 O at 1.37 Å
B ×1 at 0.5206 0.1940 0.3832; neighbours 3 O at 1.37–1.40 Å
B ×1 at 0.7685 0.1018 0.8756; neighbours 3 O at 1.35–1.38 Å
B ×1 at 0.9705 0.3133 0.6221; neighbours 3 O at 1.36–1.40 Å
B ×1 at 0.7405 0.4065 0.1399; neighbours 3 O at 1.34–1.40 Å
O ×1 at 0.0178 0.0758 0.8577; neighbours 1 B at 1.35 Å, 1 Fe at 1.88 Å, 1 Li at 1.94 Å
O ×1 at 0.1347 0.7173 0.8413; neighbours 1 B at 1.38 Å, 2 Fe at 1.92–2.10 Å
O ×1 at 0.1382 0.5030 0.9178; neighbours 1 B at 1.38 Å, 2 Fe at 1.90–2.09 Å
O ×1 at 0.0812 0.1717 0.6097; neighbours 1 B at 1.36 Å, 2 Li at 1.89–2.37 Å, 1 Fe at 1.95 Å
O ×1 at 0.0847 0.4263 0.5863; neighbours 1 B at 1.40 Å, 1 Li at 2.03 Å, 2 Fe at 2.09 Å
O ×1 at 0.2390 0.8509 0.6721; neighbours 1 B at 1.39 Å, 1 Li at 1.95 Å, 2 Fe at 2.07–2.18 Å
O ×1 at 0.2656 0.6589 0.3474; neighbours 1 B at 1.37 Å, 1 Li at 1.91 Å, 2 Fe at 2.02–2.25 Å
O ×1 at 0.5171 0.5749 0.8563; neighbours 1 B at 1.36 Å, 1 Fe at 1.88 Å, 1 Li at 2.00 Å
O ×1 at 0.6339 0.2168 0.8393; neighbours 1 B at 1.38 Å, 2 Fe at 1.89–2.12 Å
O ×1 at 0.4149 0.0772 0.4144; neighbours 1 B at 1.37 Å, 1 Li at 1.98 Å, 2 Fe at 2.05–2.17 Å
O ×1 at 0.3914 0.3286 0.3888; neighbours 1 B at 1.37 Å, 1 Li at 1.89 Å, 1 Fe at 1.89 Å
O ×1 at 0.6419 0.0128 0.9258; neighbours 1 B at 1.37 Å, 2 Fe at 1.92–2.05 Å
O ×1 at 0.3519 0.9913 0.0852; neighbours 1 B at 1.39 Å, 2 Fe at 1.98–2.07 Å
O ×1 at 0.5850 0.6773 0.6226; neighbours 1 B at 1.36 Å, 1 Li at 1.85 Å, 1 Fe at 1.93 Å
O ×1 at 0.5961 0.9290 0.5964; neighbours 1 B at 1.39 Å, 1 Li at 2.00 Å, 2 Fe at 2.05–2.13 Å
O ×1 at 0.3911 0.7811 0.1661; neighbours 1 B at 1.38 Å, 1 Li at 1.94 Å, 2 Fe at 2.05–2.17 Å
O ×1 at 0.4967 0.4140 0.1630; neighbours 1 B at 1.34 Å, 1 Fe at 1.90 Å, 1 Li at 1.95 Å
O ×1 at 0.7392 0.3467 0.6676; neighbours 1 B at 1.39 Å, 1 Li at 1.97 Å, 2 Fe at 2.08–2.12 Å
O ×1 at 0.7679 0.1789 0.3496; neighbours 1 B at 1.40 Å, 2 Fe at 1.96–2.21 Å, 1 Li at 2.02 Å
O ×1 at 0.9104 0.5771 0.4194; neighbours 1 B at 1.40 Å, 2 Fe at 1.95–2.16 Å, 1 Li at 2.02 Å
O ×1 at 0.8926 0.8124 0.3661; neighbours 1 B at 1.36 Å, 2 Li at 1.93–2.14 Å, 1 Fe at 1.96 Å
O ×1 at 0.8325 0.5058 0.0838; neighbours 1 B at 1.40 Å, 1 Li at 2.02 Å, 2 Fe at 2.05 Å
O ×1 at 0.9121 0.3067 0.1807; neighbours 1 B at 1.39 Å, 2 Fe at 1.99–2.06 Å
O ×1 at 0.9879 0.9110 0.1558; neighbours 1 B at 1.37 Å, 2 Li at 1.91–2.18 Å, 1 Fe at 1.96 Å
Volume 456.9 Å³ per formula unit, formation energy -2287 kcal/mol

---

### LiFe4B4O12
Space group P1 (No. 1), 42 atoms in the conventional cell
Cell: a = 5.157 Å, b = 9.006 Å, c = 9.830 Å, α = 89.98 °, β = 89.96 °, γ = 88.93 °
Li ×1 at 0.8231 0.8290 0.1298; neighbours 5 O at 1.89–2.22 Å
Li ×1 at 0.3480 0.3313 0.6357; neighbours 5 O at 1.91–2.29 Å
Fe ×1 at 0.8593 0.1465 0.6316; neighbours 5 O at 1.91–2.11 Å
Fe ×1 at 0.8216 0.4946 0.1309; neighbours 5 O at 1.93–2.08 Å
Fe ×1 at 0.6731 0.9984 0.8723; neighbours 5 O at 1.86–2.14 Å
Fe ×1 at 0.6729 0.3329 0.3797; neighbours 5 O at 1.86–2.08 Å
Fe ×1 at 0.3310 0.6711 0.6279; neighbours 5 O at 1.84–2.04 Å
Fe ×1 at 0.3178 0.0102 0.1270; neighbours 5 O at 1.82–2.04 Å
Fe ×1 at 0.1641 0.8432 0.3776; neighbours 5 O at 1.85–2.09 Å
Fe ×1 at 0.1703 0.5071 0.8828; neighbours 5 O at 1.86–2.15 Å
B ×1 at 0.8325 0.4950 0.6289; neighbours 3 O at 1.34–1.41 Å
B ×1 at 0.8168 0.1684 0.1309; neighbours 3 O at 1.34–1.40 Å
B ×1 at 0.6603 0.0036 0.3688; neighbours 3 O at 1.35–1.39 Å
B ×1 at 0.6753 0.3324 0.8708; neighbours 3 O at 1.35–1.38 Å
B ×1 at 0.3569 0.0005 0.6272; neighbours 3 O at 1.34–1.40 Å
B ×1 at 0.3347 0.6748 0.1259; neighbours 3 O at 1.34–1.41 Å
B ×1 at 0.1646 0.5011 0.3875; neighbours 3 O at 1.35–1.40 Å
B ×1 at 0.1651 0.8337 0.8857; neighbours 3 O at 1.35–1.39 Å
O ×1 at 0.9181 0.4866 0.3367; neighbours 1 B at 1.37 Å, 2 Fe at 1.94–2.08 Å
O ×1 at 0.9078 0.8440 0.9091; neighbours 1 B at 1.35 Å, 1 Fe at 1.86 Å, 1 Li at 2.22 Å
O ×1 at 0.7841 0.1959 0.8374; neighbours 1 B at 1.38 Å, 2 Fe at 1.91–2.11 Å
O ×1 at 0.7505 0.1292 0.4293; neighbours 1 B at 1.37 Å, 2 Fe at 1.93–2.07 Å
O ×1 at 0.8175 0.8854 0.3418; neighbours 1 B at 1.35 Å, 1 Fe at 1.85 Å, 1 Li at 2.15 Å
O ×1 at 0.8326 0.4382 0.9272; neighbours 1 B at 1.38 Å, 2 Fe at 1.91–2.07 Å
O ×1 at 0.6752 0.6157 0.6330; neighbours 1 B at 1.34 Å, 1 Fe at 1.84 Å
O ×1 at 0.6754 0.0466 0.0856; neighbours 1 B at 1.40 Å, 2 Fe at 1.92–2.14 Å, 1 Li at 2.13 Å
O ×1 at 0.7428 0.3585 0.5870; neighbours 1 B at 1.38 Å, 2 Fe at 2.04–2.08 Å, 1 Li at 2.11 Å
O ×1 at 0.6837 0.2912 0.1788; neighbours 1 B at 1.37 Å, 2 Fe at 2.01–2.03 Å
O ×1 at 0.5943 0.6676 0.1310; neighbours 1 B at 1.34 Å, 1 Li at 1.89 Å, 1 Fe at 1.93 Å
O ×1 at 0.6069 0.9822 0.6753; neighbours 1 B at 1.38 Å, 2 Fe at 1.97–2.03 Å
O ×1 at 0.4012 0.9998 0.3286; neighbours 1 B at 1.39 Å, 2 Fe at 1.94–2.03 Å
O ×1 at 0.4222 0.3627 0.8438; neighbours 1 B at 1.35 Å, 1 Fe at 1.86 Å, 1 Li at 2.10 Å
O ×1 at 0.2753 0.7081 0.8267; neighbours 1 B at 1.38 Å, 2 Fe at 1.98–2.00 Å
O ×1 at 0.2438 0.6421 0.4276; neighbours 1 B at 1.40 Å, 2 Fe at 1.91–2.04 Å
O ×1 at 0.3256 0.3835 0.4075; neighbours 1 B at 1.35 Å, 1 Fe at 1.86 Å, 1 Li at 2.29 Å
O ×1 at 0.3259 0.9461 0.9283; neighbours 1 B at 1.39 Å, 2 Fe at 1.94–2.04 Å
O ×1 at 0.1852 0.5611 0.0770; neighbours 1 B at 1.38 Å, 2 Fe at 1.97–2.05 Å
O ×1 at 0.2297 0.1320 0.6300; neighbours 1 B at 1.34 Å, 1 Li at 1.91 Å, 1 Fe at 1.91 Å
O ×1 at 0.2367 0.8743 0.5757; neighbours 1 B at 1.40 Å, 2 Fe at 1.95–2.00 Å
O ×1 at 0.1985 0.8041 0.1688; neighbours 1 B at 1.41 Å, 1 Li at 1.98 Å, 2 Fe at 2.01–2.09 Å
O ×1 at 0.0774 0.1605 0.1290; neighbours 1 B at 1.34 Å, 1 Fe at 1.82 Å
O ×1 at 0.0940 0.5024 0.6681; neighbours 1 B at 1.41 Å, 2 Fe at 2.01–2.15 Å, 1 Li at 2.03 Å
Volume 228.2 Å³ per formula unit, formation energy -1037 kcal/mol

---

### Li3Fe8B8O24
Space group P1 (No. 1), 43 atoms in the conventional cell
Cell: a = 5.162 Å, b = 8.991 Å, c = 10.947 Å, α = 112.91 °, β = 102.78 °, γ = 90.77 °
Li ×1 at 0.3813 0.7269 0.0943; neighbours 4 O at 1.98–2.09 Å
Li ×1 at 0.8327 0.5057 0.3595; neighbours 5 O at 1.86–2.45 Å
Li ×1 at 0.3600 0.0251 0.3938; neighbours 4 O at 1.90–2.03 Å
Fe ×1 at 0.6489 0.6451 0.6233; neighbours 5 O at 1.85–2.09 Å
Fe ×1 at 0.3857 0.0727 0.1233; neighbours 5 O at 1.92–2.04 Å
Fe ×1 at 0.8374 0.8437 0.3745; neighbours 5 O at 1.93–2.17 Å
Fe ×1 at 0.1187 0.4376 0.8594; neighbours 5 O at 1.91–2.22 Å
Fe ×1 at 0.8904 0.5557 0.1159; neighbours 5 O at 1.85–2.10 Å
Fe ×1 at 0.1420 0.1482 0.6251; neighbours 5 O at 1.88–2.15 Å
Fe ×1 at 0.3265 0.3482 0.3739; neighbours 5 O at 1.91–2.14 Å
Fe ×1 at 0.6119 0.9346 0.8693; neighbours 5 O at 1.83–2.06 Å
B ×1 at 0.6387 0.3063 0.6147; neighbours 3 O at 1.36–1.38 Å
B ×1 at 0.3938 0.4022 0.1283; neighbours 3 O at 1.35–1.39 Å
B ×1 at 0.8378 0.1826 0.3694; neighbours 3 O at 1.34–1.41 Å
B ×1 at 0.1119 0.1047 0.8700; neighbours 3 O at 1.34–1.40 Å
B ×1 at 0.1466 0.8065 0.6188; neighbours 3 O at 1.35–1.39 Å
B ×1 at 0.8896 0.8908 0.1214; neighbours 3 O at 1.36–1.39 Å
B ×1 at 0.3404 0.6829 0.3676; neighbours 3 O at 1.35–1.39 Å
B ×1 at 0.6162 0.6122 0.8781; neighbours 3 O at 1.35–1.40 Å
O ×1 at 0.1563 0.9088 0.1308; neighbours 1 B at 1.36 Å, 1 Fe at 1.92 Å, 1 Li at 1.98 Å
O ×1 at 0.2798 0.2868 0.1601; neighbours 1 B at 1.38 Å, 2 Fe at 1.92–2.14 Å
O ×1 at 0.2355 0.5029 0.0828; neighbours 1 B at 1.39 Å, 2 Fe at 1.92–2.22 Å, 1 Li at 2.09 Å
O ×1 at 0.4589 0.8118 0.3580; neighbours 1 B at 1.35 Å, 1 Li at 1.90 Å, 1 Fe at 1.93 Å
O ×1 at 0.4884 0.5789 0.4140; neighbours 1 B at 1.39 Å, 1 Li at 2.04 Å, 2 Fe at 2.07–2.09 Å
O ×1 at 0.5575 0.1514 0.3272; neighbours 1 B at 1.41 Å, 1 Li at 1.95 Å, 2 Fe at 2.04–2.11 Å
O ×1 at 0.9131 0.3202 0.6563; neighbours 1 B at 1.38 Å, 2 Fe at 1.93–2.07 Å
O ×1 at 0.6622 0.4238 0.1493; neighbours 1 B at 1.35 Å, 1 Fe at 1.85 Å, 1 Li at 2.09 Å
O ×1 at 0.7812 0.7747 0.1562; neighbours 1 B at 1.39 Å, 2 Fe at 1.96–2.17 Å, 1 Li at 2.01 Å
O ×1 at 0.0364 0.9237 0.5785; neighbours 1 B at 1.38 Å, 2 Fe at 1.92–2.07 Å
O ×1 at 0.9913 0.6756 0.6043; neighbours 1 B at 1.35 Å, 1 Fe at 1.85 Å, 1 Li at 2.45 Å
O ×1 at 0.7136 0.9830 0.0754; neighbours 1 B at 1.38 Å, 2 Fe at 1.97–2.06 Å
O ×1 at 0.2930 0.0182 0.9233; neighbours 1 B at 1.40 Å, 2 Fe at 1.93–1.99 Å
O ×1 at 0.9578 0.3167 0.3705; neighbours 1 B at 1.34 Å, 1 Li at 1.86 Å, 1 Fe at 1.91 Å
O ×1 at 0.9822 0.0728 0.4089; neighbours 1 B at 1.39 Å, 1 Li at 2.03 Å, 2 Fe at 2.04–2.15 Å
O ×1 at 0.2149 0.2116 0.8257; neighbours 1 B at 1.38 Å, 2 Fe at 1.99–2.01 Å
O ×1 at 0.3648 0.6193 0.8948; neighbours 1 B at 1.35 Å, 1 Fe at 1.91 Å, 1 Li at 2.00 Å
O ×1 at 0.0639 0.6500 0.3270; neighbours 1 B at 1.39 Å, 1 Li at 1.93 Å, 2 Fe at 2.07–2.10 Å
O ×1 at 0.4227 0.8223 0.6678; neighbours 1 B at 1.39 Å, 2 Fe at 1.96–2.03 Å
O ×1 at 0.5213 0.4274 0.5819; neighbours 1 B at 1.38 Å, 2 Fe at 1.90–2.10 Å
O ×1 at 0.4827 0.1724 0.5957; neighbours 1 B at 1.36 Å, 1 Fe at 1.88 Å, 1 Li at 2.03 Å
O ×1 at 0.7829 0.5113 0.9183; neighbours 1 B at 1.39 Å, 2 Fe at 1.98–2.01 Å
O ×1 at 0.7243 0.7147 0.8291; neighbours 1 B at 1.40 Å, 2 Fe at 1.98–2.03 Å
O ×1 at 0.8507 0.0815 0.8624; neighbours 1 B at 1.34 Å, 1 Fe at 1.83 Å
Volume 453.6 Å³ per formula unit, formation energy -2144 kcal/mol

---

### Li3Fe8B8O24
Space group P1 (No. 1), 43 atoms in the conventional cell
Cell: a = 5.181 Å, b = 8.949 Å, c = 11.075 Å, α = 112.73 °, β = 103.06 °, γ = 90.37 °
Li ×1 at 0.4781 0.8251 0.6675; neighbours 4 O at 1.87–2.21 Å
Li ×1 at 0.2372 0.5898 0.1561; neighbours 4 O at 1.87–2.06 Å
Li ×1 at 0.7406 0.0946 0.1609; neighbours 4 O at 1.86–2.06 Å
Fe ×1 at 0.7308 0.4116 0.1270; neighbours 5 O at 1.92–2.17 Å
Fe ×1 at 0.7861 0.1099 0.8796; neighbours 5 O at 1.89–2.09 Å
Fe ×1 at 0.5396 0.5201 0.3791; neighbours 5 O at 1.86–2.11 Å
Fe ×1 at 0.9719 0.9769 0.6282; neighbours 5 O at 1.93–2.07 Å
Fe ×1 at 0.0345 0.0180 0.3765; neighbours 5 O at 1.87–2.11 Å
Fe ×1 at 0.4785 0.4710 0.6333; neighbours 5 O at 1.83–2.03 Å
Fe ×1 at 0.2266 0.9094 0.1228; neighbours 5 O at 1.93–2.11 Å
Fe ×1 at 0.2703 0.6011 0.8807; neighbours 5 O at 1.83–2.09 Å
B ×1 at 0.9865 0.6452 0.6309; neighbours 3 O at 1.34–1.41 Å
B ×1 at 0.2349 0.2354 0.1283; neighbours 3 O at 1.34–1.40 Å
B ×1 at 0.4765 0.1418 0.6280; neighbours 3 O at 1.34–1.40 Å
B ×1 at 0.7311 0.7371 0.1270; neighbours 3 O at 1.35–1.40 Å
B ×1 at 0.5236 0.8531 0.3712; neighbours 3 O at 1.36–1.38 Å
B ×1 at 0.2757 0.2718 0.8807; neighbours 3 O at 1.35–1.39 Å
B ×1 at 0.0341 0.3567 0.3774; neighbours 3 O at 1.35–1.39 Å
B ×1 at 0.7703 0.7665 0.8725; neighbours 3 O at 1.35–1.39 Å
O ×1 at 0.9569 0.2138 0.0835; neighbours 1 B at 1.40 Å, 2 Fe at 2.05–2.09 Å, 1 Li at 2.06 Å
O ×1 at 0.8725 0.4616 0.3405; neighbours 1 B at 1.38 Å, 2 Fe at 1.90–2.17 Å
O ×1 at 0.6659 0.8988 0.8581; neighbours 1 B at 1.35 Å, 1 Fe at 1.89 Å, 1 Li at 1.96 Å
O ×1 at 0.1095 0.7778 0.6307; neighbours 1 B at 1.34 Å, 1 Li at 1.87 Å, 1 Fe at 1.93 Å
O ×1 at 0.7056 0.6161 0.5897; neighbours 1 B at 1.41 Å, 2 Fe at 2.01–2.11 Å, 1 Li at 2.21 Å
O ×1 at 0.3641 0.3922 0.1764; neighbours 1 B at 1.40 Å, 1 Li at 1.97 Å, 2 Fe at 2.06–2.12 Å
O ×1 at 0.8733 0.6131 0.1320; neighbours 1 B at 1.35 Å, 1 Li at 1.87 Å, 1 Fe at 1.92 Å
O ×1 at 0.6155 0.0320 0.6729; neighbours 1 B at 1.40 Å, 1 Li at 1.95 Å, 2 Fe at 2.03–2.09 Å
O ×1 at 0.1138 0.1267 0.8312; neighbours 1 B at 1.39 Å, 2 Fe at 1.91–2.07 Å
O ×1 at 0.7905 0.9028 0.4252; neighbours 1 B at 1.37 Å, 2 Fe at 1.92–2.06 Å
O ×1 at 0.4201 0.7057 0.3570; neighbours 1 B at 1.36 Å, 1 Fe at 1.86 Å, 1 Li at 2.04 Å
O ×1 at 0.5464 0.2719 0.9248; neighbours 1 B at 1.38 Å, 2 Fe at 1.91–2.08 Å
O ×1 at 0.4534 0.7137 0.0830; neighbours 1 B at 1.40 Å, 2 Fe at 2.05–2.08 Å, 1 Li at 2.06 Å
O ×1 at 0.2071 0.1002 0.5715; neighbours 1 B at 1.38 Å, 2 Fe at 1.97–1.99 Å
O ×1 at 0.8566 0.8928 0.1680; neighbours 1 B at 1.39 Å, 1 Li at 1.93 Å, 2 Fe at 2.11 Å
O ×1 at 0.3590 0.9520 0.3281; neighbours 1 B at 1.38 Å, 2 Fe at 1.91–2.10 Å
O ×1 at 0.1663 0.4114 0.8915; neighbours 1 B at 1.35 Å, 1 Fe at 1.83 Å
O ×1 at 0.6041 0.6238 0.8317; neighbours 1 B at 1.39 Å, 2 Fe at 1.96–2.03 Å
O ×1 at 0.3036 0.4079 0.4364; neighbours 1 B at 1.39 Å, 2 Fe at 1.93–2.01 Å
O ×1 at 0.9319 0.2051 0.3495; neighbours 1 B at 1.35 Å, 1 Fe at 1.87 Å, 1 Li at 1.94 Å
O ×1 at 0.5995 0.2821 0.6415; neighbours 1 B at 1.34 Å, 1 Fe at 1.83 Å
O ×1 at 0.3758 0.1093 0.1262; neighbours 1 B at 1.34 Å, 1 Li at 1.86 Å, 1 Fe at 1.93 Å
O ×1 at 0.1283 0.5348 0.6725; neighbours 1 B at 1.39 Å, 2 Fe at 2.00–2.09 Å
O ×1 at 0.0381 0.7680 0.9218; neighbours 1 B at 1.37 Å, 2 Fe at 1.91–2.08 Å
Volume 458.8 Å³ per formula unit, formation energy -2146 kcal/mol

---

### Li3Fe8B8O24
Space group P1 (No. 1), 43 atoms in the conventional cell
Cell: a = 5.166 Å, b = 5.192 Å, c = 19.663 Å, α = 89.36 °, β = 89.46 °, γ = 60.25 °
Li ×1 at 0.6654 0.3494 0.0795; neighbours 4 O at 1.86–2.05 Å
Li ×1 at 0.6469 0.3269 0.8249; neighbours 4 O at 1.86–2.06 Å
Li ×1 at 0.3359 0.6532 0.4310; neighbours 4 O at 1.88–2.05 Å
Fe ×1 at 0.6750 0.9742 0.1882; neighbours 5 O at 1.87–2.09 Å
Fe ×1 at 0.6764 0.0092 0.6893; neighbours 5 O at 1.85–2.07 Å
Fe ×1 at 0.0056 0.6755 0.0621; neighbours 5 O at 1.93–2.12 Å
Fe ×1 at 0.0161 0.6747 0.5668; neighbours 5 O at 1.85–2.07 Å
Fe ×1 at 0.9950 0.3229 0.4438; neighbours 5 O at 1.92–2.14 Å
Fe ×1 at 0.0083 0.3204 0.9375; neighbours 5 O at 1.87–2.07 Å
Fe ×1 at 0.3240 0.0215 0.3180; neighbours 5 O at 1.86–2.05 Å
Fe ×1 at 0.3163 0.9850 0.8121; neighbours 5 O at 1.92–2.13 Å
B ×1 at 0.3314 0.9978 0.0627; neighbours 3 O at 1.35–1.40 Å
B ×1 at 0.3501 0.0050 0.5658; neighbours 3 O at 1.35–1.39 Å
B ×1 at 0.0059 0.3192 0.1874; neighbours 3 O at 1.35–1.38 Å
B ×1 at 0.0043 0.3440 0.6898; neighbours 3 O at 1.35–1.39 Å
B ×1 at 0.9938 0.6767 0.3184; neighbours 3 O at 1.35–1.39 Å
B ×1 at 0.9962 0.6584 0.8134; neighbours 3 O at 1.34–1.40 Å
B ×1 at 0.6693 0.0002 0.4419; neighbours 3 O at 1.34–1.40 Å
B ×1 at 0.6679 0.9862 0.9352; neighbours 3 O at 1.36–1.38 Å
O ×1 at 0.2684 0.1042 0.2167; neighbours 1 B at 1.38 Å, 2 Fe at 1.94–2.03 Å
O ×1 at 0.2763 0.1124 0.7102; neighbours 1 B at 1.38 Å, 2 Fe at 1.90–2.08 Å
O ×1 at 0.0738 0.2523 0.0407; neighbours 1 B at 1.40 Å, 1 Li at 2.05 Å, 2 Fe at 2.06–2.09 Å
O ×1 at 0.5714 0.0275 0.0848; neighbours 1 B at 1.40 Å, 1 Li at 1.96 Å, 2 Fe at 2.09–2.12 Å
O ×1 at 0.1203 0.2775 0.5452; neighbours 1 B at 1.38 Å, 2 Fe at 1.91–2.08 Å
O ×1 at 0.6119 0.9924 0.5876; neighbours 1 B at 1.39 Å, 2 Fe at 1.96–2.04 Å
O ×1 at 0.9840 0.5839 0.1668; neighbours 1 B at 1.38 Å, 2 Fe at 1.90–2.12 Å
O ×1 at 0.6559 0.2655 0.4408; neighbours 1 B at 1.34 Å, 1 Li at 1.88 Å, 1 Fe at 1.92 Å
O ×1 at 0.9943 0.6057 0.6685; neighbours 1 B at 1.39 Å, 2 Fe at 1.96–2.04 Å
O ×1 at 0.7082 0.2234 0.9269; neighbours 1 B at 1.36 Å, 1 Fe at 1.87 Å, 1 Li at 2.06 Å
O ×1 at 0.7783 0.2684 0.1754; neighbours 1 B at 1.35 Å, 1 Fe at 1.87 Å, 1 Li at 1.96 Å
O ×1 at 0.7575 0.3181 0.6932; neighbours 1 B at 1.35 Å, 1 Fe at 1.85 Å
O ×1 at 0.2203 0.7280 0.3312; neighbours 1 B at 1.35 Å, 1 Fe at 1.86 Å, 1 Li at 2.03 Å
O ×1 at 0.2625 0.6454 0.8145; neighbours 1 B at 1.34 Å, 1 Li at 1.86 Å, 1 Fe at 1.92 Å
O ×1 at 0.3475 0.7309 0.0644; neighbours 1 B at 1.35 Å, 1 Li at 1.86 Å, 1 Fe at 1.93 Å
O ×1 at 0.0133 0.4124 0.3380; neighbours 1 B at 1.38 Å, 2 Fe at 1.90–2.14 Å
O ×1 at 0.3238 0.7598 0.5615; neighbours 1 B at 1.35 Å, 1 Fe at 1.85 Å
O ×1 at 0.9690 0.4149 0.8341; neighbours 1 B at 1.40 Å, 1 Li at 1.94 Å, 2 Fe at 2.07–2.10 Å
O ×1 at 0.4266 0.9754 0.4196; neighbours 1 B at 1.40 Å, 1 Li at 1.96 Å, 2 Fe at 2.05–2.11 Å
O ×1 at 0.3996 0.0103 0.9171; neighbours 1 B at 1.38 Å, 2 Fe at 1.90–2.13 Å
O ×1 at 0.9226 0.7433 0.4638; neighbours 1 B at 1.39 Å, 1 Li at 2.05 Å, 2 Fe at 2.07 Å
O ×1 at 0.8902 0.7207 0.9606; neighbours 1 B at 1.38 Å, 2 Fe at 1.91–2.07 Å
O ×1 at 0.7315 0.8920 0.2886; neighbours 1 B at 1.39 Å, 2 Fe at 1.95–2.01 Å
O ×1 at 0.7397 0.9156 0.7925; neighbours 1 B at 1.40 Å, 1 Li at 2.05 Å, 2 Fe at 2.07 Å
Volume 457.9 Å³ per formula unit, formation energy -2150 kcal/mol